Relaxed crystal structures (calculated, from a machine-learned potential, ±5 kJ/mol per atom)

### KO2
Space group I4/mmm (No. 139), 6 atoms in the conventional cell
Cell: a = 3.877 Å, c = 6.753 Å
K ×2 at 0.5000 0.5000 0.5000; neighbours 10 O at 2.71–2.82 Å
O ×4 at 0.5000 0.5000 0.0992; neighbours 1 O at 1.34 Å, 5 K at 2.71–2.82 Å
Volume 50.8 Å³ per formula unit, formation energy -273 kJ/mol
Same arrangement of atoms: RbO2, CsO2

### Sm4I6O
Space group P6_3mc (No. 186), 22 atoms in the conventional cell
Cell: a = 10.333 Å, c = 7.988 Å
Sm ×6 at 0.7949 0.5899 0.5887; neighbours 1 O at 2.41 Å, 7 I at 3.28–3.52 Å
Sm ×2 at 0.3333 0.6667 0.6976; neighbours 1 O at 2.38 Å, 9 I at 3.39–3.93 Å
I ×6 at 0.9309 0.4655 0.8939; neighbours 6 Sm at 3.37–3.93 Å
I ×6 at 0.8652 0.7304 0.2089; neighbours 4 Sm at 3.28–3.55 Å
O ×2 at 0.3333 0.6667 0.9957; neighbours 4 Sm at 2.38–2.41 Å
Volume 369.3 Å³ per formula unit, formation energy -2240 kJ/mol
Same arrangement of atoms: K6MnS4, Ca4I6O, Sr4Cl6O, Sr4Br6O

### Al2O3
Space group P1 (No. 1), 100 atoms in the conventional cell
Cell: a = 9.924 Å, b = 10.158 Å, c = 10.331 Å, α = 95.00 °, β = 90.43 °, γ = 90.54 °
Al: neighbours 4 to 6 O at 1.68–2.21 Å
O: neighbours 3 to 4 Al at 1.68–2.21 Å
Volume 51.9 Å³ per formula unit, formation energy -1567 kJ/mol

### VN3O8
Space group P1 (No. 1), 12 atoms in the conventional cell
Cell: a = 5.310 Å, b = 5.471 Å, c = 7.010 Å, α = 86.10 °, β = 74.46 °, γ = 83.14 °
V ×1 at 0.9553 0.9851 0.0127; neighbours 6 O at 1.57–1.97 Å
N ×1 at 0.1178 0.6483 0.3595; neighbours 1 O at 1.10 Å
N ×1 at 0.0360 0.1626 0.6231; neighbours 2 O at 1.21–1.33 Å
N ×1 at 0.5350 0.6028 0.6524
O ×1 at 0.6762 0.1984 0.1774; neighbours 1 O at 1.31 Å, 1 V at 1.93 Å
O ×1 at 0.8581 0.7222 0.2047; neighbours 1 O at 1.41 Å, 1 V at 1.92 Å
O ×1 at 0.3025 0.6020 0.2465; neighbours 1 N at 1.10 Å
O ×1 at 0.0782 0.1342 0.4476; neighbours 1 N at 1.21 Å
O ×1 at 0.7059 0.2758 0.9930; neighbours 1 O at 1.31 Å, 1 V at 1.97 Å
O ×1 at 0.0090 0.6410 0.0187; neighbours 1 O at 1.41 Å, 1 V at 1.87 Å
O ×1 at 0.2151 0.0765 0.0361; neighbours 1 V at 1.57 Å
O ×1 at 0.0106 0.9508 0.7286; neighbours 1 N at 1.33 Å, 1 V at 1.95 Å
Volume 194.7 Å³ per formula unit, formation energy -115 kJ/mol

### SrCa7Mn5Ti3O21
Space group P1 (No. 1), 37 atoms in the conventional cell
Cell: a = 7.432 Å, b = 7.564 Å, c = 8.226 Å, α = 88.23 °, β = 88.96 °, γ = 89.24 °
Sr ×1 at 0.7630 0.2750 0.7227; neighbours 8 O at 2.46–2.90 Å
Ca ×1 at 0.7485 0.2868 0.2592; neighbours 9 O at 2.27–3.03 Å
Ca ×1 at 0.7561 0.7511 0.8067; neighbours 7 O at 2.31–2.62 Å
Ca ×1 at 0.7780 0.6987 0.2212; neighbours 8 O at 2.35–3.12 Å
Ca ×1 at 0.2404 0.2569 0.7073; neighbours 8 O at 2.31–2.89 Å
Ca ×1 at 0.2679 0.2654 0.2817; neighbours 8 O at 2.35–2.78 Å
Ca ×1 at 0.2540 0.7160 0.7509; neighbours 7 O at 2.33–2.54 Å
Ca ×1 at 0.2373 0.7116 0.2118; neighbours 8 O at 2.24–3.11 Å
Ti ×1 at 0.0101 0.0096 0.0496; neighbours 5 O at 1.78–2.06 Å
Ti ×1 at 0.0031 0.9941 0.4863; neighbours 5 O at 1.80–2.00 Å
Ti ×1 at 0.4947 0.0140 0.0068; neighbours 5 O at 1.77–2.05 Å
Mn ×1 at 0.0173 0.4785 0.9687; neighbours 6 O at 1.89–2.32 Å
Mn ×1 at 0.0091 0.5145 0.4909; neighbours 6 O at 1.87–2.46 Å
Mn ×1 at 0.5144 0.9820 0.5610; neighbours 5 O at 2.05–2.23 Å
Mn ×1 at 0.4967 0.4953 0.0158; neighbours 5 O at 1.88–2.00 Å
Mn ×1 at 0.5116 0.5147 0.4874; neighbours 5 O at 1.87–2.09 Å
O ×1 at 0.9636 0.0705 0.2651; neighbours 2 Ti at 1.87–1.92 Å, 2 Ca at 2.27–2.72 Å
O ×1 at 0.9776 0.5381 0.7432; neighbours 2 Mn at 1.92–2.10 Å, 3 Ca at 2.35–2.89 Å, 1 Sr at 2.58 Å
O ×1 at 0.0419 0.4655 0.1971; neighbours 2 Mn at 1.89–2.46 Å, 4 Ca at 2.35–2.63 Å
O ×1 at 0.4851 0.0797 0.7986; neighbours 1 Ti at 1.77 Å, 1 Mn at 2.12 Å, 1 Ca at 2.36 Å, 1 Sr at 2.61 Å
O ×1 at 0.2683 0.0043 0.1240; neighbours 2 Ti at 1.93–2.02 Å, 2 Ca at 2.32–2.40 Å
O ×1 at 0.4918 0.5559 0.2508; neighbours 2 Mn at 1.97–2.00 Å, 4 Ca at 2.24–2.78 Å
O ×1 at 0.7380 0.9629 0.0527; neighbours 2 Ti at 1.89–2.06 Å, 3 Ca at 2.42–3.03 Å
O ×1 at 0.8067 0.9767 0.6171; neighbours 1 Ti at 1.80 Å, 1 Mn at 2.23 Å, 1 Ca at 2.31 Å, 1 Sr at 2.46 Å
O ×1 at 0.7566 0.5027 0.9995; neighbours 2 Mn at 1.94–1.96 Å, 3 Ca at 2.39–2.65 Å, 1 Sr at 2.90 Å
O ×1 at 0.7621 0.4983 0.4535; neighbours 2 Mn at 1.87 Å, 2 Ca at 2.30–2.40 Å, 1 Sr at 2.74 Å
O ×1 at 0.2219 0.9713 0.5822; neighbours 1 Ti at 1.82 Å, 1 Mn at 2.18 Å, 2 Ca at 2.36–2.43 Å
O ×1 at 0.2736 0.4614 0.9190; neighbours 2 Mn at 1.88–1.94 Å, 3 Ca at 2.34–3.11 Å
O ×1 at 0.2616 0.5103 0.5211; neighbours 2 Mn at 1.87–1.90 Å, 4 Ca at 2.42–2.93 Å
O ×1 at 0.0129 0.1876 0.9038; neighbours 1 Ti at 1.78 Å, 1 Mn at 2.28 Å, 1 Ca at 2.37 Å, 1 Sr at 2.47 Å
O ×1 at 0.0177 0.2555 0.5146; neighbours 1 Mn at 1.96 Å, 1 Ti at 2.00 Å, 3 Ca at 2.31–2.93 Å, 1 Sr at 2.53 Å
O ×1 at 0.0369 0.7832 0.9836; neighbours 1 Ti at 1.82 Å, 1 Mn at 2.32 Å, 4 Ca at 2.46–2.78 Å
O ×1 at 0.0069 0.7561 0.4049; neighbours 1 Mn at 1.94 Å, 1 Ti at 1.94 Å, 2 Ca at 2.34 Å
O ×1 at 0.5127 0.2505 0.0853; neighbours 1 Mn at 1.92 Å, 1 Ti at 1.93 Å, 2 Ca at 2.31–2.42 Å
O ×1 at 0.5103 0.2399 0.4740; neighbours 2 Mn at 2.06–2.09 Å, 3 Ca at 2.42–2.76 Å, 1 Sr at 2.82 Å
O ×1 at 0.4708 0.7493 0.9690; neighbours 1 Mn at 1.95 Å, 1 Ti at 2.05 Å, 4 Ca at 2.45–3.12 Å
O ×1 at 0.5309 0.7161 0.6129; neighbours 2 Mn at 1.87–2.05 Å, 2 Ca at 2.33–2.36 Å
Volume 462.1 Å³ per formula unit, formation energy -10310 kJ/mol

### CaY5Mo2O12
Space group C2 (No. 5), 40 atoms in the conventional cell
Cell: a = 12.466 Å, b = 5.843 Å, c = 7.425 Å, β = 107.02 °
Ca ×2 at 0.5000 0.4986 0.5000; neighbours 6 O at 2.25–2.29 Å
Y ×2 at 0.0000 0.4988 0.5000; neighbours 6 O at 2.16–2.32 Å
Y ×4 at 0.6976 0.4996 0.8603; neighbours 7 O at 2.19–2.52 Å
Y ×4 at 0.7940 0.0012 0.6526; neighbours 7 O at 2.27–2.51 Å
Mo ×2 at 0.5000 0.7904 0.0000; neighbours 6 O at 2.01–2.22 Å, 1 Mo at 2.44 Å
Mo ×2 at 0.5000 0.2084 0.0000; neighbours 6 O at 1.96–2.21 Å, 1 Mo at 2.44 Å
O ×4 at 0.5017 0.4989 0.8098; neighbours 2 Mo at 2.21 Å, 1 Ca at 2.29 Å, 2 Y at 2.36–2.51 Å
O ×4 at 0.9911 0.5065 0.2058; neighbours 2 Mo at 1.96–2.01 Å, 1 Y at 2.16 Å
O ×4 at 0.8526 0.2429 0.4319; neighbours 1 Ca at 2.26 Å, 4 Y at 2.31–2.52 Å
O ×4 at 0.6475 0.2570 0.5662; neighbours 1 Ca at 2.25 Å, 4 Y at 2.30–2.52 Å
O ×4 at 0.6686 0.2596 0.0938; neighbours 1 Mo at 2.03 Å, 3 Y at 2.21–2.34 Å
O ×4 at 0.8281 0.2361 0.9068; neighbours 1 Mo at 2.07 Å, 3 Y at 2.19–2.31 Å
Volume 258.6 Å³ per formula unit, formation energy -6345 kJ/mol

### LiNiPO4
Space group P2_1/c (No. 14), 56 atoms in the conventional cell
Cell: a = 7.305 Å, b = 4.673 Å, c = 17.249 Å, β = 91.29 °
Li ×4 at 0.3621 0.2954 0.7777; neighbours 5 O at 1.85–2.25 Å
Li ×4 at 0.1490 0.7411 0.5207; neighbours 5 O at 1.95–2.35 Å
Ni ×4 at 0.4649 0.2278 0.5967; neighbours 5 O at 1.96–2.30 Å
Ni ×4 at 0.9838 0.8487 0.8330; neighbours 5 O at 1.97–2.24 Å
P ×4 at 0.2437 0.8943 0.6857; neighbours 4 O at 1.52–1.56 Å
P ×4 at 0.2703 0.1870 0.9350; neighbours 4 O at 1.53–1.55 Å
O ×4 at 0.4357 0.0213 0.7001; neighbours 1 P at 1.54 Å, 2 Li at 1.85–1.94 Å, 1 Ni at 2.04 Å
O ×4 at 0.3262 0.0707 0.0151; neighbours 1 P at 1.53 Å, 1 Li at 1.95 Å, 1 Ni at 1.96 Å
O ×4 at 0.3871 0.0577 0.8713; neighbours 1 P at 1.53 Å, 1 Ni at 1.96 Å, 1 Li at 1.96 Å
O ×4 at 0.1823 0.0174 0.6065; neighbours 1 P at 1.54 Å, 1 Li at 1.97 Å, 2 Ni at 2.24–2.30 Å
O ×4 at 0.2408 0.5710 0.6928; neighbours 1 P at 1.52 Å, 1 Ni at 1.98 Å, 1 Li at 2.13 Å
O ×4 at 0.2894 0.5153 0.9318; neighbours 1 P at 1.54 Å, 1 Ni at 2.12 Å, 1 Li at 2.18 Å
O ×4 at 0.1127 0.0386 0.7442; neighbours 1 P at 1.56 Å, 2 Ni at 2.02–2.08 Å, 1 Li at 2.25 Å
O ×4 at 0.0702 0.0836 0.9215; neighbours 1 P at 1.55 Å, 1 Ni at 1.97 Å, 2 Li at 2.04–2.35 Å
Volume 73.6 Å³ per formula unit, formation energy -1488 kJ/mol

### MgYCu2
Space group Amm2 (No. 38), 8 atoms in the conventional cell
Cell: a = 4.092 Å, b = 3.690 Å, c = 10.213 Å
Y ×2 at 0.0000 0.0000 0.3991; neighbours 7 Cu at 2.85–2.91 Å, 6 Mg at 3.49–3.60 Å, 4 Y at 3.69–4.09 Å
Mg ×2 at 0.5000 0.0000 0.1090; neighbours 7 Cu at 2.79–3.02 Å, 6 Y at 3.49–3.60 Å
Cu ×2 at 0.5000 0.5000 0.3137; neighbours 2 Cu at 2.47 Å, 3 Mg at 2.79–3.02 Å, 4 Y at 2.89 Å
Cu ×2 at 0.0000 0.5000 0.1782; neighbours 2 Cu at 2.47 Å, 4 Mg at 2.84 Å, 3 Y at 2.85–2.91 Å
Volume 77.1 Å³ per formula unit, formation energy -53 kJ/mol